## Crystal structures (computed, ±5 kJ/mol per atom)

### Na3W10O30
Space group Pm (No. 6), 43 atoms in the conventional cell
Cell: a = 6.606 Å, b = 5.361 Å, c = 15.772 Å, β = 97.14 °
Na ×1 at 0.0014 0.5000 0.0013; neighbours 12 O at 2.66–2.72 Å
Na ×1 at 0.0969 0.0000 0.2987; neighbours 12 O at 2.65–2.69 Å
Na ×1 at 0.9004 0.0000 0.6997; neighbours 12 O at 2.66–2.71 Å
W ×1 at 0.2196 0.0000 0.1078; neighbours 6 O at 1.79–2.07 Å
W ×1 at 0.4846 0.5000 0.9912; neighbours 6 O at 1.80–2.05 Å
W ×1 at 0.6139 0.0000 0.3101; neighbours 6 O at 1.79–2.07 Å
W ×1 at 0.8788 0.5000 0.1928; neighbours 6 O at 1.80–2.07 Å
W ×1 at 0.0173 0.0000 0.5086; neighbours 6 O at 1.80–2.06 Å
W ×1 at 0.2838 0.5000 0.3933; neighbours 6 O at 1.82–2.03 Å
W ×1 at 0.4181 0.0000 0.7075; neighbours 6 O at 1.81–2.05 Å
W ×1 at 0.6822 0.5000 0.5903; neighbours 6 O at 1.79–2.08 Å
W ×1 at 0.8133 0.0000 0.9073; neighbours 6 O at 1.82–2.03 Å
W ×1 at 0.0882 0.5000 0.7915; neighbours 6 O at 1.81–2.04 Å
O ×2 at 0.3454 0.2520 0.0488; neighbours 2 W at 1.89–1.91 Å, 1 Na at 2.66 Å
O ×1 at 0.6980 0.5000 0.0977; neighbours 2 W at 1.80–2.05 Å, 1 Na at 2.66 Å
O ×1 at 0.0023 0.0000 0.0013; neighbours 2 W at 1.82–2.07 Å, 2 Na at 2.68 Å
O ×2 at 0.7543 0.2479 0.2513; neighbours 2 W at 1.88–1.92 Å, 1 Na at 2.65 Å
O ×2 at 0.0496 0.2501 0.1499; neighbours 2 W at 1.92 Å, 2 Na at 2.68 Å
O ×1 at 0.4013 0.0000 0.2023; neighbours 2 W at 1.79–2.07 Å, 1 Na at 2.67 Å
O ×1 at 0.0977 0.5000 0.2984; neighbours 2 W at 1.82–2.07 Å, 2 Na at 2.68 Å
O ×2 at 0.4460 0.2473 0.3494; neighbours 2 W at 1.88–1.91 Å, 1 Na at 2.69 Å
O ×2 at 0.1482 0.2474 0.4482; neighbours 2 W at 1.89 Å, 1 Na at 2.69 Å
O ×1 at 0.8048 0.0000 0.4015; neighbours 2 W at 1.79–2.06 Å, 1 Na at 2.67 Å
O ×1 at 0.4958 0.5000 0.4978; neighbours 2 W at 1.79–2.03 Å
O ×2 at 0.5544 0.7519 0.6508; neighbours 2 W at 1.89–1.91 Å, 1 Na at 2.67 Å
O ×2 at 0.8514 0.7520 0.5520; neighbours 2 W at 1.90 Å, 1 Na at 2.67 Å
O ×1 at 0.8970 0.5000 0.6988; neighbours 2 W at 1.81–2.08 Å, 2 Na at 2.68 Å
O ×1 at 0.2025 0.0000 0.6023; neighbours 2 W at 1.80–2.05 Å, 1 Na at 2.66 Å
O ×2 at 0.9507 0.7499 0.8500; neighbours 2 W at 1.91 Å, 2 Na at 2.71 Å
O ×2 at 0.2463 0.7530 0.7489; neighbours 2 W at 1.89–1.91 Å, 1 Na at 2.67 Å
O ×1 at 0.2949 0.5000 0.8987; neighbours 2 W at 1.80–2.04 Å, 1 Na at 2.68 Å
O ×1 at 0.6064 0.0000 0.8011; neighbours 2 W at 1.81–2.03 Å, 1 Na at 2.67 Å
O ×2 at 0.6539 0.7471 0.9507; neighbours 2 W at 1.89 Å, 1 Na at 2.68 Å
Volume 554.3 Å³ per formula unit, formation energy -9222 kJ/mol

---

### Nd12Si5Se28
Space group P1 (No. 1), 45 atoms in the conventional cell
Cell: a = 10.438 Å, b = 11.910 Å, c = 12.005 Å, α = 119.68 °, β = 115.76 °, γ = 90.00 °
Nd ×1 at 0.7655 0.2179 0.6331; neighbours 8 Se at 2.94–3.13 Å
Nd ×1 at 0.7767 0.7063 0.6507; neighbours 8 Se at 2.86–3.61 Å
Nd ×1 at 0.8725 0.9929 0.2202; neighbours 8 Se at 2.87–3.56 Å
Nd ×1 at 0.8729 0.5202 0.2383; neighbours 8 Se at 2.93–3.10 Å
Nd ×1 at 0.3494 0.9441 0.1232; neighbours 8 Se at 2.86–3.58 Å
Nd ×1 at 0.3640 0.4661 0.1332; neighbours 8 Se at 2.91–3.15 Å
Nd ×1 at 0.2250 0.8234 0.3469; neighbours 8 Se at 2.85–3.24 Å
Nd ×1 at 0.2283 0.3168 0.3673; neighbours 8 Se at 2.93–3.29 Å
Nd ×1 at 0.1364 0.0216 0.7719; neighbours 8 Se at 2.94–3.26 Å
Nd ×1 at 0.1243 0.5349 0.7766; neighbours 8 Se at 2.87–3.22 Å
Nd ×1 at 0.6335 0.0668 0.8636; neighbours 8 Se at 2.94–3.28 Å
Nd ×1 at 0.6551 0.5862 0.8774; neighbours 8 Se at 2.87–3.20 Å
Si ×1 at 0.6673 0.2636 0.3274; neighbours 4 Se at 2.23–2.28 Å
Si ×1 at 0.6649 0.7689 0.3372; neighbours 4 Se at 2.23–2.29 Å
Si ×1 at 0.3332 0.6792 0.6649; neighbours 4 Se at 2.24–2.28 Å
Si ×1 at 0.3339 0.1832 0.6693; neighbours 4 Se at 2.23–2.28 Å
Si ×1 at 0.9986 0.2810 0.0002; neighbours 6 Se at 2.48–2.56 Å
Se ×1 at 0.6671 0.4534 0.3322; neighbours 1 Si at 2.23 Å, 3 Nd at 3.08–3.13 Å
Se ×1 at 0.6662 0.9537 0.3328; neighbours 1 Si at 2.23 Å, 3 Nd at 3.08–3.14 Å
Se ×1 at 0.3395 0.3761 0.6809; neighbours 1 Si at 2.23 Å, 3 Nd at 3.10–3.17 Å
Se ×1 at 0.3273 0.8613 0.6533; neighbours 1 Si at 2.24 Å, 3 Nd at 3.07–3.13 Å
Se ×1 at 0.0930 0.8173 0.8352; neighbours 4 Nd at 2.86–3.13 Å
Se ×1 at 0.0841 0.3152 0.8463; neighbours 1 Si at 2.56 Å, 4 Nd at 2.94–3.26 Å
Se ×1 at 0.7420 0.8523 0.9050; neighbours 4 Nd at 2.86–3.11 Å
Se ×1 at 0.7634 0.3507 0.9175; neighbours 1 Si at 2.53 Å, 4 Nd at 2.95–3.28 Å
Se ×1 at 0.1536 0.5104 0.2384; neighbours 1 Si at 2.55 Å, 4 Nd at 2.91–3.29 Å
Se ×1 at 0.1646 0.0284 0.2571; neighbours 4 Nd at 2.88–3.09 Å
Se ×1 at 0.9119 0.2399 0.1442; neighbours 1 Si at 2.50 Å, 4 Nd at 2.94–3.56 Å
Se ×1 at 0.9099 0.7319 0.1698; neighbours 4 Nd at 2.85–3.09 Å
Se ×1 at 0.2285 0.2120 0.0876; neighbours 1 Si at 2.49 Å, 4 Nd at 2.95–3.58 Å
Se ×1 at 0.2612 0.6926 0.0930; neighbours 4 Nd at 2.86–3.08 Å
Se ×1 at 0.8309 0.5126 0.7359; neighbours 4 Nd at 2.87–3.05 Å
Se ×1 at 0.8568 0.0551 0.7709; neighbours 1 Si at 2.48 Å, 4 Nd at 2.94–3.61 Å
Se ×1 at 0.5807 0.0737 0.0994; neighbours 1 Si at 2.27 Å, 3 Nd at 3.06–3.14 Å
Se ×1 at 0.5870 0.5807 0.1066; neighbours 1 Si at 2.29 Å, 3 Nd at 2.91–3.16 Å
Se ×1 at 0.5121 0.2264 0.4000; neighbours 1 Si at 2.28 Å, 3 Nd at 2.95–3.08 Å
Se ×1 at 0.5258 0.7405 0.4291; neighbours 1 Si at 2.28 Å, 3 Nd at 3.02–3.17 Å
Se ×1 at 0.8989 0.2607 0.4688; neighbours 1 Si at 2.28 Å, 3 Nd at 3.00–3.22 Å
Se ×1 at 0.8923 0.7719 0.4912; neighbours 1 Si at 2.27 Å, 3 Nd at 2.95–3.05 Å
Se ×1 at 0.4174 0.7205 0.8942; neighbours 1 Si at 2.27 Å, 3 Nd at 2.98–3.10 Å
Se ×1 at 0.4191 0.2237 0.8997; neighbours 1 Si at 2.28 Å, 3 Nd at 2.95–3.15 Å
Se ×1 at 0.4767 0.5613 0.5796; neighbours 1 Si at 2.27 Å, 3 Nd at 2.93–3.12 Å
Se ×1 at 0.4811 0.0697 0.5857; neighbours 1 Si at 2.28 Å, 3 Nd at 3.00–3.13 Å
Se ×1 at 0.1027 0.5332 0.5196; neighbours 1 Si at 2.28 Å, 3 Nd at 2.98–3.10 Å
Se ×1 at 0.1048 0.0375 0.5246; neighbours 1 Si at 2.27 Å, 3 Nd at 2.94–3.14 Å
Volume 1122.6 Å³ per formula unit, formation energy -7179 kJ/mol

---

### Zr4Co
Space group P-1 (No. 2), 10 atoms in the conventional cell
Cell: a = 5.548 Å, b = 5.795 Å, c = 7.132 Å, α = 82.52 °, β = 76.10 °, γ = 66.76 °
Zr ×2 at 0.7742 0.1925 0.1911; neighbours 3 Co at 2.94–3.72 Å, 13 Zr at 3.05–4.22 Å
Zr ×2 at 0.1558 0.6222 0.2767; neighbours 3 Co at 2.73–3.04 Å, 12 Zr at 3.04–4.22 Å
Zr ×2 at 0.2628 0.0625 0.3909; neighbours 3 Co at 2.52–3.76 Å, 10 Zr at 3.08–3.26 Å
Zr ×2 at 0.3003 0.2688 0.9525; neighbours 1 Co at 2.60 Å, 12 Zr at 3.04–4.29 Å
Co ×2 at 0.6253 0.6349 0.4181; neighbours 1 Co at 2.49 Å, 10 Zr at 2.52–3.76 Å
Volume 102.2 Å³ per formula unit, formation energy -35 kJ/mol

---

### CdH8C4N6S4
Space group P-1 (No. 2), 23 atoms in the conventional cell
Cell: a = 3.980 Å, b = 7.538 Å, c = 10.084 Å, α = 85.40 °, β = 80.78 °, γ = 76.57 °
Cd ×1 at 0.0000 0.0000 0.0000; neighbours 2 N at 2.26 Å, 4 S at 2.70–2.76 Å
H ×2 at 0.1295 0.4724 0.8658; neighbours 1 N at 1.01 Å
H ×2 at 0.1388 0.5015 0.6930; neighbours 1 N at 1.01 Å
H ×2 at 0.4478 0.8971 0.7186; neighbours 1 N at 1.01 Å
H ×2 at 0.7554 0.7546 0.6072; neighbours 1 N at 1.02 Å
C ×2 at 0.7752 0.6906 0.8056; neighbours 2 N at 1.32 Å, 1 S at 1.74 Å
C ×2 at 0.8920 0.1779 0.6913; neighbours 1 N at 1.18 Å, 1 S at 1.63 Å
S ×2 at 0.7167 0.2987 0.5685; neighbours 1 C at 1.63 Å
S ×2 at 0.6121 0.7504 0.9704; neighbours 1 C at 1.74 Å, 2 Cd at 2.70–2.76 Å
N ×2 at 0.6437 0.7846 0.7028; neighbours 2 H at 1.01 Å, 1 C at 1.32 Å
N ×2 at 0.9631 0.4532 0.2140; neighbours 2 H at 1.01 Å, 1 C at 1.32 Å
N ×2 at 0.0214 0.0910 0.7799; neighbours 1 C at 1.18 Å, 1 Cd at 2.26 Å
Volume 290.2 Å³ per formula unit, formation energy -276 kJ/mol

---

### NaBaH3P3N3O6
Space group C2/m (No. 12), 68 atoms in the conventional cell
Cell: a = 10.778 Å, b = 10.269 Å, c = 7.873 Å, β = 115.46 °
Ba ×4 at 0.9308 0.5000 0.1925; neighbours 9 O at 2.66–3.52 Å, 1 N at 3.13 Å
Na ×4 at 0.0000 0.8214 0.0000; neighbours 6 O at 2.30–2.71 Å
P ×8 at 0.7066 0.3570 0.7411; neighbours 2 O at 1.49 Å, 2 N at 1.67–1.69 Å
P ×4 at 0.7002 0.5000 0.4147; neighbours 2 O at 1.50 Å, 2 N at 1.67 Å
H ×4 at 0.5670 0.5000 0.7959; neighbours 1 N at 1.02 Å
H ×8 at 0.0782 0.8166 0.4244; neighbours 1 N at 1.02 Å
N ×8 at 0.6597 0.3712 0.5106; neighbours 1 H at 1.02 Å, 2 P at 1.67 Å
N ×4 at 0.6662 0.5000 0.8113; neighbours 1 H at 1.02 Å, 2 P at 1.69 Å, 1 Ba at 3.13 Å
O ×8 at 0.1182 0.7556 0.7704; neighbours 1 P at 1.49 Å, 1 Na at 2.71 Å, 1 Ba at 2.72 Å
O ×8 at 0.8604 0.3496 0.8419; neighbours 1 P at 1.50 Å, 1 Na at 2.30 Å, 2 Ba at 2.84–2.96 Å
O ×4 at 0.8522 0.5000 0.4746; neighbours 1 P at 1.50 Å, 2 Ba at 2.66–2.70 Å
O ×4 at 0.6094 0.5000 0.2069; neighbours 1 P at 1.50 Å, 2 Na at 2.40 Å, 1 Ba at 3.52 Å
Volume 196.7 Å³ per formula unit, formation energy -3029 kJ/mol

---

### Y4Fe13Si2Sb2O28
Space group C2/m (No. 12), 98 atoms in the conventional cell
Cell: a = 5.578 Å, b = 23.642 Å, c = 9.312 Å, β = 99.70 °
Y ×8 at 0.2786 0.2048 0.3455; neighbours 5 O at 2.09–2.42 Å
Fe ×8 at 0.2893 0.3681 0.3524; neighbours 5 O at 2.00–2.18 Å
Fe ×8 at 0.7195 0.0622 0.6784; neighbours 4 O at 1.93–2.03 Å
Fe ×4 at 0.5000 0.2128 0.0000; neighbours 6 O at 2.13–2.31 Å
Fe ×2 at 0.5000 0.5000 0.0000; neighbours 6 O at 2.05–2.31 Å
Fe ×4 at 0.5000 0.0742 0.0000; neighbours 6 O at 2.09–2.31 Å
Si ×4 at 0.2401 0.0000 0.7176; neighbours 4 O at 1.61–1.64 Å
Sb ×4 at 0.0000 0.1422 0.0000; neighbours 6 O at 2.00–2.04 Å
O ×8 at 0.8445 0.1270 0.5890; neighbours 3 Fe at 1.93–2.18 Å, 1 Y at 2.09 Å
O ×8 at 0.3319 0.2095 0.6090; neighbours 1 Fe at 2.01 Å, 3 Y at 2.14–2.42 Å
O ×4 at 0.9500 0.0000 0.6624; neighbours 1 Si at 1.61 Å, 2 Fe at 1.98 Å
O ×4 at 0.2951 0.0000 0.8957; neighbours 1 Si at 1.64 Å, 3 Fe at 2.05–2.23 Å
O ×8 at 0.3078 0.2923 0.8932; neighbours 1 Sb at 2.04 Å, 2 Fe at 2.13–2.31 Å, 1 Y at 2.20 Å
O ×8 at 0.1975 0.0794 0.1049; neighbours 1 Sb at 2.00 Å, 3 Fe at 2.03–2.31 Å
O ×8 at 0.3653 0.0555 0.6586; neighbours 1 Si at 1.62 Å, 2 Fe at 1.96–2.00 Å
O ×8 at 0.2629 0.1451 0.8788; neighbours 1 Sb at 2.00 Å, 3 Fe at 2.15–2.31 Å
Volume 605.2 Å³ per formula unit, formation energy -10003 kJ/mol

---

### Fe3NF9
Space group P6/mmm (No. 191), 13 atoms in the conventional cell
Cell: a = 7.414 Å, c = 3.833 Å
Fe ×3 at 0.0000 0.5000 0.5000; neighbours 6 F at 1.92 Å
N ×1 at 0.0000 0.0000 0.0000
F ×6 at 0.4229 0.2115 0.5000; neighbours 2 Fe at 1.92 Å
F ×3 at 0.0000 0.5000 0.0000; neighbours 2 Fe at 1.92 Å
Volume 182.5 Å³ per formula unit, formation energy -2508 kJ/mol

---

### SrCa7Mn6Al2O22
Space group P1 (No. 1), 152 atoms in the conventional cell
Cell: a = 10.607 Å, b = 10.610 Å, c = 14.938 Å, α = 89.81 °, β = 89.73 °, γ = 89.42 °
Sr: neighbours 7 to 11 O at 2.38–3.13 Å
Ca: neighbours 9 to 12 O at 2.26–3.15 Å
Mn: neighbours 5 to 6 O at 1.81–2.45 Å
Al: neighbours 4 to 6 O at 1.71–1.97 Å
O: neighbours 0 to 2 Mn at 1.81–2.45 Å, 1 to 4 Ca at 2.26–3.15 Å, 0 to 2 Al at 1.71–1.97 Å, 0 to 3 Sr at 2.38–3.13 Å
Volume 420.2 Å³ per formula unit, formation energy -10040 kJ/mol